# Relaxed crystal structures (calculated, machine-learned potential, ±0.05 eV per atom)

### LaNi2In
Space group Pmma (No. 51), 8 atoms in the conventional cell
Cell: a = 5.254 Å, b = 4.121 Å, c = 7.097 Å
La ×2 at 0.2500 0.5000 0.2204; neighbours 7 Ni at 2.76–3.15 Å, 6 In at 3.36–3.41 Å, 6 La at 4.09–4.76 Å
In ×2 at 0.7500 0.0000 0.1624; neighbours 4 Ni at 2.62–2.73 Å, 6 La at 3.36–3.41 Å, 2 In at 3.49 Å
Ni ×2 at 0.7500 0.5000 0.3914; neighbours 6 Ni at 2.56–3.05 Å, 2 In at 2.62 Å, 3 La at 2.76–2.89 Å
Ni ×2 at 0.5000 0.0000 0.5000; neighbours 6 Ni at 2.56–2.63 Å, 2 In at 2.73 Å, 4 La at 3.15 Å
Volume 76.8 Å³ per formula unit, formation energy -1.83 eV per formula unit

### NiLa3InS7
Space group P6_3 (No. 173), 24 atoms in the conventional cell
Cell: a = 10.038 Å, c = 6.299 Å
La ×6 at 0.8455 0.2192 0.8084; neighbours 8 S at 2.84–3.87 Å
In ×2 at 0.3333 0.6667 0.8810; neighbours 4 S at 2.38–2.44 Å
Ni ×2 at 0.0000 0.0000 0.9920; neighbours 6 S at 2.46–2.56 Å
S ×6 at 0.1291 0.2241 0.7298; neighbours 2 Ni at 2.46–2.56 Å, 4 La at 2.86–3.87 Å
S ×6 at 0.5633 0.0794 0.5432; neighbours 1 In at 2.44 Å, 3 La at 2.90–3.10 Å
S ×2 at 0.3333 0.6667 0.5027; neighbours 1 In at 2.38 Å, 3 La at 2.84 Å
Volume 274.8 Å³ per formula unit, formation energy -21.51 eV per formula unit
Same arrangement of atoms: CoNd3GaS7, NiNd3GaS7, NiPr3AlS7, CoTb3GaS7

### LaInS3O12
Space group P1 (No. 1), 102 atoms in the conventional cell
Cell: a = 8.460 Å, b = 8.538 Å, c = 24.220 Å, α = 89.17 °, β = 89.32 °, γ = 61.61 °
La: neighbours 6 to 8 O at 2.35–2.92 Å
In: neighbours 6 O at 2.09–2.19 Å
S: neighbours 4 O at 1.45–1.50 Å
O: neighbours 1 S at 1.45–1.50 Å, 0 to 1 In at 2.09–2.19 Å, 0 to 2 La at 2.35–2.92 Å
Volume 256.5 Å³ per formula unit, formation energy -34.55 eV per formula unit

* * *

# Relaxed crystal structures (±5 kJ/mol per atom)

SrLaInO4
Space group Pca2_1 (No. 29), 28 atoms in the conventional cell
Cell: a = 12.528 Å, b = 5.893 Å, c = 5.822 Å
Sr ×4 at 0.1474 0.7087 0.4910; neighbours 8 O at 2.40–3.38 Å
La ×4 at 0.6453 0.8052 0.0101; neighbours 6 O at 2.38–2.67 Å
In ×4 at 0.4994 0.7459 0.5014; neighbours 6 O at 2.13–2.26 Å
O ×4 at 0.0271 0.9609 0.7116; neighbours 2 In at 2.14 Å, 2 Sr at 2.48–3.35 Å, 2 La at 2.62–2.67 Å
O ×4 at 0.5312 0.5481 0.7997; neighbours 2 In at 2.13 Å, 1 La at 2.42 Å, 2 Sr at 2.67–2.76 Å
O ×4 at 0.3304 0.7973 0.5744; neighbours 1 In at 2.18 Å, 1 La at 2.39 Å, 2 Sr at 2.40–2.50 Å
O ×4 at 0.8256 0.7267 0.9118; neighbours 1 In at 2.26 Å, 2 La at 2.38–2.41 Å, 2 Sr at 2.63–3.38 Å
Volume 107.5 Å³ per formula unit, formation energy -1954 kJ/mol

La2Pd2In
Space group P4/mbm (No. 127), 10 atoms in the conventional cell
Cell: a = 7.831 Å, c = 3.946 Å
La ×4 at 0.6762 0.1762 0.5000; neighbours 6 Pd at 2.93–3.11 Å, 4 In at 3.50 Å, 7 La at 3.90–4.08 Å
In ×2 at 0.0000 0.0000 0.0000; neighbours 4 Pd at 3.08 Å, 8 La at 3.50 Å
Pd ×4 at 0.1276 0.6276 0.0000; neighbours 1 Pd at 2.83 Å, 6 La at 2.93–3.11 Å, 2 In at 3.08 Å
Volume 121.0 Å³ per formula unit, formation energy -416 kJ/mol

LaPd2In
Space group P6_3/mmc (No. 194), 8 atoms in the conventional cell
Cell: a = 4.603 Å, c = 9.306 Å
La ×2 at 0.6667 0.3333 0.7500; neighbours 8 Pd at 3.04–3.11 Å, 6 In at 3.53 Å, 6 La at 4.60 Å
In ×2 at 0.0000 0.0000 0.0000; neighbours 6 Pd at 2.75 Å, 6 La at 3.53 Å
Pd ×4 at 0.3333 0.6667 0.9228; neighbours 3 In at 2.75 Å, 4 Pd at 3.02–3.22 Å, 4 La at 3.04–3.11 Å
Volume 85.4 Å³ per formula unit, formation energy -334 kJ/mol

LaPt4In
Space group F-43m (No. 216), 24 atoms in the conventional cell
Cell: a = 7.627 Å
La ×4 at 0.0000 0.5000 0.0000; neighbours 12 Pt at 3.16 Å, 4 In at 3.30 Å
In ×4 at 0.2500 0.7500 0.7500; neighbours 12 Pt at 3.16 Å, 4 La at 3.30 Å
Pt ×16 at 0.1243 0.6243 0.3757; neighbours 6 Pt at 2.68–2.71 Å, 3 In at 3.16 Å, 3 La at 3.16 Å
Volume 110.9 Å³ per formula unit, formation energy -461 kJ/mol

LaPtIn
Space group P-62m (No. 189), 9 atoms in the conventional cell
Cell: a = 7.684 Å, c = 4.091 Å
La ×3 at 0.4138 0.4138 0.0000; neighbours 5 Pt at 3.09–3.18 Å, 6 In at 3.31–3.44 Å, 6 La at 4.01–4.09 Å
In ×3 at 0.7531 0.7531 0.5000; neighbours 4 Pt at 2.79–2.95 Å, 2 In at 3.29 Å, 6 La at 3.31–3.44 Å
Pt ×2 at 0.6667 0.3333 0.5000; neighbours 3 In at 2.95 Å, 6 La at 3.09 Å
Pt ×1 at 0.0000 0.0000 0.0000; neighbours 6 In at 2.79 Å, 3 La at 3.18 Å
Volume 69.7 Å³ per formula unit, formation energy -294 kJ/mol

LaRhIn
Space group P-62m (No. 189), 9 atoms in the conventional cell
Cell: a = 7.553 Å, c = 4.116 Å
La ×3 at 0.0000 0.5865 0.5000; neighbours 5 Rh at 3.07–3.12 Å, 6 In at 3.30–3.41 Å, 6 La at 3.94–4.12 Å
In ×3 at 0.0000 0.2451 0.0000; neighbours 4 Rh at 2.77–2.91 Å, 2 In at 3.21 Å, 6 La at 3.30–3.41 Å
Rh ×1 at 0.0000 0.0000 0.5000; neighbours 6 In at 2.77 Å, 3 La at 3.12 Å
Rh ×2 at 0.6667 0.3333 0.0000; neighbours 3 In at 2.91 Å, 6 La at 3.07 Å
Volume 67.8 Å³ per formula unit, formation energy -223 kJ/mol

La3InS6
Space group P2_12_12 (No. 18), 40 atoms in the conventional cell
Cell: a = 13.865 Å, b = 16.845 Å, c = 4.058 Å
La ×4 at 0.5363 0.2802 0.2556; neighbours 8 S at 2.94–3.02 Å
La ×4 at 0.7483 0.1094 0.2592; neighbours 8 S at 2.90–3.16 Å
La ×4 at 0.8088 0.3577 0.7452; neighbours 7 S at 2.86–3.01 Å
In ×2 at 0.5000 0.0000 0.7551; neighbours 6 S at 2.60–2.67 Å
In ×2 at 0.0000 0.0000 0.4306; neighbours 6 S at 2.43–3.40 Å
S ×4 at 0.8972 0.0883 0.7653; neighbours 2 In at 2.47–3.40 Å, 3 La at 2.90–2.94 Å
S ×4 at 0.8136 0.4834 0.2445; neighbours 1 In at 2.60 Å, 4 La at 2.93–3.07 Å
S ×4 at 0.6062 0.3945 0.7564; neighbours 1 In at 2.43 Å, 3 La at 2.88–2.96 Å
S ×4 at 0.6767 0.2183 0.7570; neighbours 5 La at 2.90–3.00 Å
S ×4 at 0.8859 0.2557 0.2464; neighbours 5 La at 2.86–3.12 Å
S ×4 at 0.5204 0.1014 0.2552; neighbours 2 In at 2.67 Å, 3 La at 3.01–3.16 Å
Volume 237.0 Å³ per formula unit, formation energy -2002 kJ/mol

La4InSbS9
Space group P4_12_12 (No. 92), 120 atoms in the conventional cell
Cell: a = 10.228 Å, c = 28.159 Å
La ×8 at 0.2243 0.5595 0.6618; neighbours 8 S at 2.83–3.73 Å
La ×8 at 0.4896 0.8521 0.6975; neighbours 8 S at 2.84–3.72 Å
La ×8 at 0.4969 0.7321 0.5505; neighbours 9 S at 2.83–3.71 Å
La ×8 at 0.0557 0.7298 0.4083; neighbours 8 S at 2.83–3.70 Å
In ×8 at 0.0131 0.7969 0.5471; neighbours 4 S at 2.44–2.49 Å
Sb ×8 at 0.3615 0.5073 0.4440; neighbours 4 S at 2.44–2.86 Å
S ×8 at 0.3232 0.5078 0.5376; neighbours 2 Sb at 2.46–2.67 Å, 3 La at 2.92–3.68 Å
S ×8 at 0.0181 0.8134 0.3004; neighbours 1 Sb at 2.44 Å, 4 La at 2.89–3.72 Å
S ×8 at 0.0057 0.9847 0.6031; neighbours 1 In at 2.49 Å, 1 Sb at 2.86 Å, 3 La at 2.90–3.71 Å
S ×8 at 0.0019 0.6058 0.5990; neighbours 1 In at 2.44 Å, 3 La at 2.91–2.94 Å
S ×4 at 0.6908 0.3092 0.7500; neighbours 2 In at 2.47 Å, 4 La at 3.58–3.70 Å
S ×8 at 0.2066 0.8054 0.4965; neighbours 1 In at 2.44 Å, 4 La at 2.92–3.73 Å
S ×8 at 0.0044 0.5038 0.4683; neighbours 4 La at 2.84–2.91 Å
S ×8 at 0.2976 0.8245 0.3735; neighbours 4 La at 2.83–2.87 Å
S ×8 at 0.3101 0.7986 0.6225; neighbours 4 La at 2.83–2.87 Å
S ×4 at 0.3178 0.6822 0.7500; neighbours 4 La at 2.88–2.94 Å
Volume 368.3 Å³ per formula unit, formation energy -2684 kJ/mol